## Crystal structures of RbBaMg6 (calculated, machine-learned potential, ±7 meV/atom)

A) Pm, 276.0 Å³ per formula unit, energy above the lowest 18 meV/atom
   Rb: 13 Mg at 3.53–4.38 Å, 3 Ba at 4.29–5.04 Å, 2 Rb at 5.02 Å
   Ba: 11 Mg at 3.53–4.32 Å, 3 Rb at 4.29–5.04 Å, 2 Ba at 5.02 Å
   Mg: 7 Mg at 2.82–3.36 Å, 2 Ba at 3.53 Å, 1 Rb at 4.28 Å
   Mg: 7 Mg at 2.82–3.44 Å, 2 Rb at 3.53–3.55 Å, 1 Ba at 4.32 Å
   Mg: 5 Mg at 2.97–3.35 Å, 2 Rb at 3.82 Å, 2 Ba at 3.87 Å
   Mg: 8 Mg at 3.15–3.52 Å, 2 Ba at 3.93 Å, 2 Rb at 4.01 Å
   Mg: 8 Mg at 3.19–3.52 Å, 2 Ba at 3.88 Å, 2 Rb at 4.05 Å
   Mg: 5 Mg at 2.97–3.48 Å, 2 Ba at 3.76 Å, 4 Rb at 4.05–4.38 Å
B) Pm, 271.6 Å³ per formula unit, energy above the lowest 0 meV/atom
   Rb: 11 Mg at 3.84–4.51 Å, 4 Ba at 4.43–4.45 Å, 2 Rb at 5.09 Å
   Ba: 10 Mg at 3.78–4.06 Å, 4 Rb at 4.43–4.45 Å, 2 Ba at 5.09 Å
   Mg: 6 Mg at 3.09–3.20 Å, 2 Ba at 3.79 Å, 2 Rb at 4.01–4.51 Å
   Mg: 6 Mg at 3.08–3.19 Å, 2 Rb at 3.86 Å, 2 Ba at 3.93 Å
   Mg: 6 Mg at 3.08–3.19 Å, 2 Ba at 3.78 Å, 1 Rb at 3.99 Å
   Mg: 6 Mg at 3.02–3.21 Å, 2 Rb at 3.85 Å, 1 Ba at 4.06 Å
   Mg: 6 Mg at 3.02–3.20 Å, 2 Ba at 3.85 Å, 2 Rb at 3.92 Å
   Mg: 6 Mg at 3.02–3.21 Å, 2 Rb at 3.84 Å, 1 Ba at 4.04 Å

## Crystal structures of RbBi3S5

1) P1, 246.8 Å³ per formula unit, relative energy 0 meV/atom; a = 4.091 Å, b = 12.603 Å, c = 19.145 Å, α = 89.2 °, β = 89.9 °, γ = 89.7 °
   Rb: 8 to 9 S at 3.19–4.09 Å
   Bi: 4 to 6 S at 2.44–3.37 Å
   S: 0 to 5 Bi at 2.44–3.37 Å, 0 to 4 Rb at 3.19–4.09 Å, 0 to 1 S at 2.05 Å

2) P2_1, 241.3 Å³ per formula unit, relative energy 7 meV/atom; a = 4.092 Å, b = 12.915 Å, c = 18.265 Å, β = 90.1 °
   Rb: 9 S at 3.25–3.94 Å
   Bi: 5 to 6 S at 2.60–3.40 Å
   S: 0 to 1 S at 2.04 Å, 0 to 6 Bi at 2.60–3.40 Å, 0 to 4 Rb at 3.25–3.94 Å

## Crystal structures of RbBi3Se5 (±6 kJ/mol)

a) C2/m, 274.2 Å³ per formula unit, energy above the lowest 0.0 kJ/mol
   Rb: 8 Se at 3.39–3.97 Å
   Bi: 6 Se at 2.69–3.27 Å
   Se: 2 to 6 Bi at 2.69–3.27 Å, 0 to 4 Rb at 3.39–3.97 Å

b) Pnma, 275.1 Å³ per formula unit, energy above the lowest 3.0 kJ/mol
   Rb: 8 Se at 3.38–3.77 Å
   Bi: 6 Se at 2.78–3.22 Å
   Se: 2 to 6 Bi at 2.78–3.22 Å, 0 to 3 Rb at 3.38–3.77 Å